Crystal structures (calculated, machine-learned potential, ±0.03 eV per atom)

Li2SnCSO7
Space group P-1 (No. 2), 24 atoms in the conventional cell
Cell: a = 4.826 Å, b = 7.395 Å, c = 9.600 Å, α = 77.97 °, β = 75.69 °, γ = 74.56 °
Li ×2; neighbours 4 O at 1.90–1.98 Å
Li ×2; neighbours 4 O at 1.89–1.99 Å
Sn ×2; neighbours 4 O at 2.15–2.40 Å
C ×2; neighbours 3 O at 1.25–1.32 Å
S ×2; neighbours 4 O at 1.45–1.50 Å
O ×2; neighbours 1 C at 1.25 Å, 2 Li at 1.90 Å
O ×2; neighbours 1 C at 1.28 Å, 1 Li at 1.90 Å, 1 Sn at 2.40 Å
O ×2; neighbours 1 C at 1.32 Å, 1 Li at 1.89 Å, 1 Sn at 2.15 Å
O ×2; neighbours 1 S at 1.50 Å, 1 Li at 1.99 Å, 1 Sn at 2.26 Å
O ×2; neighbours 1 S at 1.45 Å, 1 Li at 1.98 Å
O ×2; neighbours 1 S at 1.48 Å, 1 Sn at 2.30 Å
O ×2; neighbours 1 S at 1.46 Å, 2 Li at 1.97 Å
Volume 158.1 Å³ per formula unit, formation energy -21.89 eV per formula unit

Li4V2C4SO16
Space group Fddd (No. 70), 216 atoms in the conventional cell
Cell: a = 12.533 Å, b = 12.913 Å, c = 14.321 Å
Li ×16; neighbours 6 O at 2.12–2.36 Å
Li ×16; neighbours 4 O at 2.07–2.11 Å
V ×16; neighbours 6 O at 1.96–2.05 Å
C ×32; neighbours 3 O at 1.27 Å
S ×8; neighbours 4 O at 1.48 Å
O ×32; neighbours 1 C at 1.27 Å, 1 V at 2.05 Å, 1 Li at 2.15 Å
O ×32; neighbours 1 C at 1.28 Å, 1 V at 2.00 Å, 1 Li at 2.11 Å
O ×32; neighbours 1 C at 1.28 Å, 1 V at 1.96 Å, 1 Li at 2.36 Å
O ×32; neighbours 1 S at 1.48 Å, 2 Li at 2.07–2.12 Å
Volume 289.7 Å³ per formula unit, formation energy -52.29 eV per formula unit

Li4V2C4SO16
Space group P1 (No. 1), 54 atoms in the conventional cell
Cell: a = 9.258 Å, b = 9.263 Å, c = 9.345 Å, α = 117.42 °, β = 116.98 °, γ = 94.24 °
Li ×1; neighbours 5 O at 2.05–2.34 Å
Li ×1; neighbours 5 O at 2.02–2.41 Å
Li ×1; neighbours 4 O at 1.91–2.19 Å
Li ×1; neighbours 4 O at 1.92–2.28 Å
Li ×1; neighbours 4 O at 1.86–2.44 Å
Li ×1; neighbours 5 O at 2.06–2.23 Å
Li ×1; neighbours 4 O at 1.91–2.15 Å
Li ×1; neighbours 5 O at 1.99–2.18 Å
V ×1; neighbours 6 O at 1.94–2.04 Å
V ×1; neighbours 6 O at 1.96–2.05 Å
V ×1; neighbours 6 O at 1.96–2.04 Å
V ×1; neighbours 6 O at 1.96–2.08 Å
C ×1; neighbours 3 O at 1.27–1.29 Å
C ×1; neighbours 3 O at 1.27 Å
C ×1; neighbours 3 O at 1.27–1.29 Å
C ×1; neighbours 3 O at 1.27–1.29 Å
C ×1; neighbours 3 O at 1.27–1.29 Å
C ×1; neighbours 3 O at 1.28 Å
C ×1; neighbours 3 O at 1.27–1.29 Å
C ×1; neighbours 3 O at 1.26–1.29 Å
S ×1; neighbours 4 O at 1.47 Å
S ×1; neighbours 4 O at 1.47 Å
O ×1; neighbours 1 C at 1.28 Å, 1 V at 1.94 Å
O ×1; neighbours 1 C at 1.28 Å, 1 Li at 2.05 Å, 1 V at 2.05 Å
O ×1; neighbours 1 C at 1.28 Å, 1 V at 2.05 Å, 1 Li at 2.05 Å
O ×1; neighbours 1 C at 1.29 Å, 1 V at 1.98 Å, 1 Li at 2.03 Å
O ×1; neighbours 1 C at 1.27 Å, 1 V at 1.96 Å
O ×1; neighbours 1 S at 1.47 Å, 2 Li at 1.93–2.11 Å
O ×1; neighbours 1 S at 1.47 Å, 2 Li at 1.93–2.10 Å
O ×1; neighbours 1 C at 1.29 Å, 1 V at 2.04 Å, 2 Li at 2.19–2.41 Å
O ×1; neighbours 1 C at 1.29 Å, 1 V at 2.00 Å, 1 Li at 2.28 Å
O ×1; neighbours 1 C at 1.28 Å, 1 V at 1.99 Å, 1 Li at 2.18 Å
O ×1; neighbours 1 C at 1.27 Å, 1 V at 1.98 Å
O ×1; neighbours 1 S at 1.47 Å, 2 Li at 1.86–2.07 Å
O ×1; neighbours 1 S at 1.47 Å, 2 Li at 1.93–2.16 Å
O ×1; neighbours 1 C at 1.28 Å, 1 V at 2.04 Å, 1 Li at 2.08 Å
O ×1; neighbours 1 C at 1.29 Å, 1 Li at 2.02 Å, 1 V at 2.04 Å
O ×1; neighbours 1 C at 1.29 Å, 1 V at 1.99 Å, 1 Li at 2.01 Å
O ×1; neighbours 1 C at 1.27 Å, 1 V at 1.96 Å
O ×1; neighbours 1 C at 1.27 Å, 1 V at 2.04 Å, 1 Li at 2.06 Å
O ×1; neighbours 1 C at 1.28 Å, 1 V at 2.03 Å, 1 Li at 2.07 Å
O ×1; neighbours 1 S at 1.47 Å, 2 Li at 1.91–2.11 Å
O ×1; neighbours 1 S at 1.47 Å, 2 Li at 1.91–2.06 Å
O ×1; neighbours 1 C at 1.28 Å, 1 V at 2.00 Å, 1 Li at 2.15 Å
O ×1; neighbours 1 C at 1.28 Å, 1 V at 1.97 Å, 1 Li at 2.34 Å
O ×1; neighbours 1 C at 1.26 Å, 1 V at 2.00 Å
O ×1; neighbours 1 C at 1.27 Å, 1 V at 1.98 Å, 1 Li at 2.23 Å
O ×1; neighbours 1 S at 1.47 Å, 2 Li at 1.91–2.10 Å
O ×1; neighbours 1 S at 1.47 Å, 2 Li at 1.92–2.12 Å
O ×1; neighbours 1 C at 1.29 Å, 1 V at 1.97 Å, 1 Li at 2.01 Å
O ×1; neighbours 1 C at 1.27 Å, 1 V at 1.96 Å
O ×1; neighbours 1 C at 1.27 Å, 1 Li at 1.99 Å, 1 V at 2.04 Å
O ×1; neighbours 1 C at 1.29 Å, 1 V at 2.08 Å, 2 Li at 2.14–2.44 Å
O ×1; neighbours 1 C at 1.29 Å, 1 V at 1.98 Å, 1 Li at 2.05 Å
Volume 296.0 Å³ per formula unit, formation energy -52.68 eV per formula unit

Li3SiCSbO7
Space group P-1 (No. 2), 26 atoms in the conventional cell
Cell: a = 4.944 Å, b = 6.710 Å, c = 8.972 Å, α = 92.72 °, β = 98.68 °, γ = 99.52 °
Li ×2; neighbours 4 O at 1.83–2.09 Å
Li ×2; neighbours 3 O at 1.84–1.92 Å
Li ×2; neighbours 4 O at 1.99–2.06 Å
Si ×2; neighbours 4 O at 1.61–1.65 Å
Sb ×2; neighbours 5 O at 1.98–2.40 Å
C ×2; neighbours 3 O at 1.25–1.31 Å
O ×2; neighbours 1 C at 1.29 Å, 3 Li at 1.90–2.02 Å
O ×2; neighbours 1 C at 1.31 Å, 1 Li at 1.99 Å, 1 Sb at 2.22 Å
O ×2; neighbours 1 C at 1.25 Å, 1 Li at 1.83 Å
O ×2; neighbours 1 Si at 1.61 Å, 2 Li at 1.84–2.04 Å, 1 Sb at 2.40 Å
O ×2; neighbours 1 Si at 1.65 Å, 2 Li at 2.04–2.09 Å, 1 Sb at 2.07 Å
O ×2; neighbours 1 Si at 1.63 Å, 1 Li at 1.89 Å, 1 Sb at 2.19 Å
O ×2; neighbours 1 Si at 1.64 Å, 1 Sb at 1.98 Å, 1 Li at 2.06 Å
Volume 144.7 Å³ per formula unit, formation energy -28.73 eV per formula unit

Li2SnSiCO7
Space group P2_1/m (No. 11), 24 atoms in the conventional cell
Cell: a = 5.038 Å, b = 6.484 Å, c = 8.461 Å, β = 93.38 °
Li ×4; neighbours 5 O at 1.95–2.35 Å
Si ×2; neighbours 4 O at 1.61–1.64 Å
Sn ×2; neighbours 6 O at 1.99–2.19 Å
C ×2; neighbours 3 O at 1.25–1.32 Å
O ×2; neighbours 1 C at 1.25 Å, 2 Li at 1.95 Å
O ×2; neighbours 1 C at 1.29 Å, 1 Sn at 2.19 Å, 2 Li at 2.35 Å
O ×2; neighbours 1 C at 1.32 Å, 1 Sn at 2.11 Å, 2 Li at 2.35 Å
O ×4; neighbours 1 Si at 1.61 Å, 1 Sn at 1.99 Å, 1 Li at 2.09 Å
O ×2; neighbours 1 Si at 1.63 Å, 1 Sn at 2.02 Å, 2 Li at 2.27 Å
O ×2; neighbours 1 Si at 1.64 Å, 1 Sn at 1.99 Å
Volume 137.9 Å³ per formula unit, formation energy -27.04 eV per formula unit

Li3VSiCO7
Space group P2_1/m (No. 11), 26 atoms in the conventional cell
Cell: a = 4.936 Å, b = 6.355 Å, c = 8.262 Å, β = 94.91 °
Li ×2; neighbours 4 O at 1.90–2.05 Å
Li ×4; neighbours 5 O at 2.06–2.42 Å
V ×2; neighbours 6 O at 1.94–2.15 Å
Si ×2; neighbours 4 O at 1.61–1.63 Å
C ×2; neighbours 3 O at 1.27–1.29 Å
O ×2; neighbours 1 C at 1.27 Å, 3 Li at 2.01–2.06 Å
O ×2; neighbours 1 C at 1.29 Å, 1 Li at 1.90 Å, 1 V at 2.15 Å
O ×2; neighbours 1 C at 1.29 Å, 1 V at 2.08 Å, 2 Li at 2.42 Å
O ×2; neighbours 1 Si at 1.63 Å, 1 V at 2.06 Å, 2 Li at 2.06 Å
O ×2; neighbours 1 Si at 1.61 Å, 1 V at 1.94 Å, 2 Li at 2.08 Å
O ×4; neighbours 1 Si at 1.63 Å, 1 V at 1.94 Å, 2 Li at 2.05–2.11 Å
Volume 129.1 Å³ per formula unit, formation energy -31.90 eV per formula unit